# Crystal structure (calculated, ±0.03 eV/atom)

MoWTe2SeS
Space group P3m1 (No. 156), 12 atoms in the conventional cell
Cell: a = 3.351 Å, c = 35.789 Å
Te ×1 at 0.0000 0.0000 0.3425
Te ×1 at 0.3333 0.6667 0.0388
Te ×1 at 0.3333 0.6667 0.1430
Te ×1 at 0.0000 0.0000 0.2382
Mo ×1 at 0.0000 0.0000 0.0908
Mo ×1 at 0.3333 0.6667 0.2904
W ×1 at 0.0000 0.0000 0.4739
W ×1 at 0.3333 0.6667 0.6478
Se ×1 at 0.0000 0.0000 0.6937
Se ×1 at 0.0000 0.0000 0.6018
S ×1 at 0.3333 0.6667 0.4319
S ×1 at 0.3333 0.6667 0.5160
Volume 174.0 Å³ per formula unit, formation energy -0.470 eV/atom